## Relaxed crystal structures (computed, ±0.05 eV/atom)

Na3Cd
Space group Fm-3m (No. 225), 16 atoms in the conventional cell
Cell: a = 7.752 Å
Na ×8 at 0.2500 0.7500 0.7500; neighbours 10 Na at 3.36–3.88 Å, 4 Cd at 3.36 Å
Na ×4 at 0.5000 0.0000 0.0000; neighbours 8 Na at 3.36 Å
Cd ×4 at 0.0000 0.0000 0.0000; neighbours 8 Na at 3.36 Å
Volume 116.5 Å³ per formula unit, formation energy 0.000 eV/atom
Same arrangement of atoms: Rb3V, Rb3Cd, Na3Si, Yb3Al

---

Na3Cd
Space group I4/mmm (No. 139), 8 atoms in the conventional cell
Cell: a = 5.172 Å, c = 8.791 Å
Na ×4 at 0.0000 0.5000 0.2500; neighbours 4 Cd at 3.39 Å, 8 Na at 3.39–3.66 Å
Na ×2 at 0.0000 0.0000 0.5000; neighbours 8 Na at 3.39 Å, 4 Cd at 3.66 Å
Cd ×2 at 0.0000 0.0000 0.0000; neighbours 12 Na at 3.39–3.66 Å
Volume 117.6 Å³ per formula unit, formation energy 0.000 eV/atom
Same arrangement of atoms: Rb3Zr

---

NaCdO3
Space group Cm (No. 8), 10 atoms in the conventional cell
Cell: a = 5.803 Å, b = 3.675 Å, c = 6.252 Å, β = 98.09 °
Na ×2 at 0.2119 0.5000 0.2165; neighbours 7 O at 2.41–2.59 Å
Cd ×2 at 0.4842 0.5000 0.8250; neighbours 5 O at 2.20–2.38 Å
O ×4 at 0.9743 0.3209 0.4929; neighbours 1 O at 1.32 Å, 1 Cd at 2.38 Å, 2 Na at 2.44 Å
O ×2 at 0.8516 0.5000 0.9725; neighbours 3 Cd at 2.20–2.24 Å, 3 Na at 2.41–2.59 Å
Volume 66.0 Å³ per formula unit, formation energy -0.913 eV/atom

---

Na2Cd2O3
Space group P2_1/c (No. 14), 14 atoms in the conventional cell
Cell: a = 6.469 Å, b = 6.027 Å, c = 6.186 Å, β = 118.43 °
Na ×4 at 0.4094 0.6613 0.1190; neighbours 4 O at 2.29–2.49 Å
Cd ×4 at 0.1508 0.3780 0.4016; neighbours 4 O at 2.17–2.28 Å
O ×2 at 0.5000 0.5000 0.5000; neighbours 2 Cd at 2.17 Å, 4 Na at 2.34 Å
O ×4 at 0.1834 0.0493 0.2787; neighbours 3 Cd at 2.17–2.28 Å, 2 Na at 2.29–2.49 Å
Volume 106.0 Å³ per formula unit, formation energy -1.361 eV/atom

---

## Relaxed crystal structures (±0.7 kcal/mol per atom)

Na2CdO2
Space group P1 (No. 1), 40 atoms in the conventional cell
Cell: a = 8.772 Å, b = 8.940 Å, c = 9.033 Å, α = 79.20 °, β = 62.37 °, γ = 63.73 °
Na ×1; neighbours 4 O at 2.30–2.40 Å
Na ×1; neighbours 4 O at 2.27–2.35 Å
Na ×1; neighbours 4 O at 2.30–2.33 Å
Na ×1; neighbours 4 O at 2.28–2.61 Å
Na ×1; neighbours 5 O at 2.30–2.45 Å
Na ×1; neighbours 5 O at 2.37–2.42 Å
Na ×1; neighbours 5 O at 2.35–2.78 Å
Na ×1; neighbours 4 O at 2.28–2.71 Å
Na ×1; neighbours 4 O at 2.26–2.52 Å
Na ×1; neighbours 5 O at 2.33–2.52 Å
Na ×1; neighbours 4 O at 2.23–2.35 Å
Na ×1; neighbours 4 O at 2.27–2.41 Å
Na ×1; neighbours 4 O at 2.24–2.44 Å
Na ×1; neighbours 4 O at 2.26–2.80 Å
Na ×1; neighbours 4 O at 2.28–2.62 Å
Na ×1; neighbours 5 O at 2.35–2.56 Å
Cd ×1; neighbours 5 O at 2.21–2.46 Å
Cd ×1; neighbours 4 O at 2.17–2.27 Å
Cd ×1; neighbours 4 O at 2.16–2.32 Å
Cd ×1; neighbours 4 O at 2.22–2.26 Å
Cd ×1; neighbours 5 O at 2.11–2.60 Å
Cd ×1; neighbours 4 O at 2.18–2.27 Å
Cd ×1; neighbours 4 O at 2.13–2.35 Å
Cd ×1; neighbours 4 O at 2.14–2.29 Å
O ×1; neighbours 6 Na at 2.24–2.39 Å, 1 Cd at 2.27 Å
O ×1; neighbours 4 Cd at 2.24–2.39 Å, 2 Na at 2.41–2.44 Å
O ×1; neighbours 3 Cd at 2.26–2.48 Å, 4 Na at 2.30–2.39 Å
O ×1; neighbours 2 Cd at 2.21–2.23 Å, 4 Na at 2.26–2.45 Å
O ×1; neighbours 3 Cd at 2.14–2.46 Å, 4 Na at 2.30–2.80 Å
O ×1; neighbours 1 Cd at 2.22 Å, 6 Na at 2.27–2.71 Å
O ×1; neighbours 2 Cd at 2.16–2.26 Å, 4 Na at 2.32–2.62 Å
O ×1; neighbours 3 Cd at 2.26–2.35 Å, 3 Na at 2.31–2.40 Å
O ×1; neighbours 2 Cd at 2.13–2.27 Å, 4 Na at 2.30–2.42 Å
O ×1; neighbours 3 Cd at 2.17–2.60 Å, 4 Na at 2.42–2.61 Å
O ×1; neighbours 1 Cd at 2.18 Å, 5 Na at 2.26–2.38 Å
O ×1; neighbours 2 Cd at 2.15–2.29 Å, 5 Na at 2.32–2.78 Å
O ×1; neighbours 2 Cd at 2.19–2.32 Å, 4 Na at 2.28–2.42 Å
O ×1; neighbours 3 Cd at 2.24–2.33 Å, 3 Na at 2.33–2.40 Å
O ×1; neighbours 1 Cd at 2.11 Å, 6 Na at 2.30–2.52 Å
O ×1; neighbours 1 Cd at 2.14 Å, 5 Na at 2.23–2.39 Å
Volume 70.3 Å³ per formula unit, formation energy -157 kcal/mol

Na2CdO2
Space group C2 (No. 5), 80 atoms in the conventional cell
Cell: a = 15.101 Å, b = 10.594 Å, c = 10.670 Å, β = 134.66 °
Na ×4; neighbours 4 O at 2.27–2.45 Å
Na ×4; neighbours 4 O at 2.24–2.43 Å
Na ×4; neighbours 4 O at 2.28–2.41 Å
Na ×4; neighbours 4 O at 2.21–2.53 Å
Na ×4; neighbours 4 O at 2.31–2.38 Å
Na ×4; neighbours 4 O at 2.21–2.50 Å
Na ×4; neighbours 4 O at 2.22–2.44 Å
Na ×4; neighbours 4 O at 2.24–2.39 Å
Cd ×4; neighbours 4 O at 2.15–2.38 Å
Cd ×4; neighbours 4 O at 2.19–2.29 Å
Cd ×4; neighbours 4 O at 2.16–2.32 Å
Cd ×4; neighbours 4 O at 2.12–2.30 Å
O ×4; neighbours 1 Cd at 2.17 Å, 5 Na at 2.21–2.34 Å
O ×4; neighbours 2 Cd at 2.15–2.20 Å, 4 Na at 2.33–2.45 Å
O ×2; neighbours 2 Cd at 2.16 Å, 4 Na at 2.35–2.43 Å
O ×2; neighbours 6 Na at 2.21–2.27 Å
O ×4; neighbours 1 Cd at 2.12 Å, 5 Na at 2.24–2.39 Å
O ×4; neighbours 3 Cd at 2.17–2.32 Å, 3 Na at 2.44–2.53 Å
O ×4; neighbours 3 Cd at 2.23–2.30 Å, 3 Na at 2.31–2.41 Å
O ×4; neighbours 2 Cd at 2.19–2.22 Å, 4 Na at 2.31–2.38 Å
O ×2; neighbours 2 Cd at 2.23 Å, 4 Na at 2.32 Å
O ×2; neighbours 4 Cd at 2.25–2.38 Å, 2 Na at 2.41 Å
Volume 75.9 Å³ per formula unit, formation energy -160 kcal/mol